Relaxed crystal structure (calculated, ±0.03 eV/atom)

### Na2SnO2
Space group P2_12_12_1 (No. 19), 20 atoms in the conventional cell
Cell: a = 5.109 Å, b = 6.587 Å, c = 9.598 Å
Na ×4 at 0.9929 0.6241 0.9213
Na ×4 at 0.0109 0.1298 0.2595
Sn ×4 at 0.9822 0.1009 0.9284
O ×4 at 0.0001 0.8927 0.0804
O ×4 at 0.0821 0.3414 0.0547
Volume 80.8 Å³ per formula unit, formation energy −1.623 eV/atom